## Crystal structure (computed, machine-learned potential, ±3 kJ/mol per atom)

### K2MgP2Se6
Space group P2_1/c (No. 14), 22 atoms in the conventional cell
Cell: a = 6.514 Å, b = 12.774 Å, c = 8.613 Å, β = 123.20 °
K ×4; neighbours 9 Se at 3.29–4.06 Å
Mg ×2; neighbours 6 Se at 2.73–2.80 Å
P ×4; neighbours 3 Se at 2.17 Å, 1 P at 2.23 Å
Se ×4; neighbours 1 P at 2.17 Å, 1 Mg at 2.73 Å, 3 K at 3.43–3.58 Å
Se ×4; neighbours 1 P at 2.18 Å, 1 Mg at 2.74 Å, 2 K at 3.29–3.45 Å
Se ×4; neighbours 1 P at 2.18 Å, 1 Mg at 2.80 Å, 4 K at 3.33–4.06 Å
Volume 299.9 Å³ per formula unit, formation energy −917 kJ/mol